# Crystal structure (computed, ±1.2 kcal/mol per atom)

CsSrMg6
Space group Pm (No. 6), 8 atoms in the conventional cell
Cell: a = 5.939 Å, b = 5.172 Å, c = 8.559 Å, β = 97.74 °
Cs ×1 at 0.2009 0.0000 0.2039; neighbours 11 Mg at 3.63–4.74 Å, 4 Sr at 3.90–4.17 Å, 4 Cs at 5.17–5.94 Å
Sr ×1 at 0.7526 0.5000 0.3078; neighbours 8 Mg at 3.57–4.08 Å, 4 Cs at 3.90–4.17 Å
Mg ×1 at 0.6361 0.0000 0.5815; neighbours 7 Mg at 3.02–3.27 Å, 2 Sr at 3.62 Å, 1 Cs at 3.86 Å
Mg ×1 at 0.6720 0.0000 0.9364; neighbours 6 Mg at 3.02–3.36 Å, 2 Cs at 3.63–3.85 Å, 2 Sr at 4.08 Å
Mg ×1 at 0.1533 0.0000 0.7253; neighbours 9 Mg at 3.15–3.36 Å, 2 Cs at 4.07–4.51 Å
Mg ×1 at 0.3977 0.5000 0.9149; neighbours 7 Mg at 3.01–3.29 Å, 1 Sr at 3.72 Å, 2 Cs at 3.87 Å
Mg ×1 at 0.3207 0.5000 0.5602; neighbours 7 Mg at 3.01–3.49 Å, 2 Sr at 3.57–3.75 Å, 2 Cs at 3.99 Å
Mg ×1 at 0.8668 0.5000 0.7700; neighbours 10 Mg at 3.15–3.49 Å, 1 Sr at 3.92 Å, 2 Cs at 4.74 Å
Volume 260.5 Å³ per formula unit, formation energy 24 kcal/mol


# Crystal structure (±0.05 eV per atom)

### CsSrMg6
Space group Pm (No. 6), 8 atoms in the conventional cell
Cell: a = 8.028 Å, b = 3.606 Å, c = 9.750 Å, β = 109.18 °
Cs ×1; neighbours 2 Cs at 3.61 Å, 10 Mg at 3.78–4.68 Å, 2 Sr at 4.30–4.70 Å
Sr ×1; neighbours 8 Mg at 3.54–3.75 Å, 2 Sr at 3.61 Å, 2 Cs at 4.30–4.70 Å
Mg ×1; neighbours 9 Mg at 3.16–3.36 Å, 1 Cs at 4.17 Å
Mg ×1; neighbours 7 Mg at 3.08–3.19 Å, 1 Cs at 3.78 Å
Mg ×1; neighbours 4 Mg at 2.97–3.16 Å, 2 Sr at 3.54 Å, 2 Cs at 3.94 Å
Mg ×1; neighbours 6 Mg at 2.97–3.36 Å, 2 Sr at 3.62 Å, 2 Cs at 4.68 Å
Mg ×1; neighbours 6 Mg at 3.00–3.28 Å, 2 Sr at 3.75 Å, 2 Cs at 4.35 Å
Mg ×1; neighbours 4 Mg at 3.08–3.21 Å, 2 Sr at 3.64 Å, 2 Cs at 4.12 Å
Volume 266.6 Å³ per formula unit, formation energy 1.15 eV per formula unit